Crystal structures (calculated, machine-learned potential, ±0.05 eV per atom)

### LaCrFeO6
Space group Pc (No. 7), 18 atoms in the conventional cell
Cell: a = 4.771 Å, b = 4.996 Å, c = 11.323 Å, β = 114.43 °
La ×2 at 0.7264 0.2539 0.7794
Cr ×2 at 0.5468 0.7100 0.5396
Fe ×2 at 0.0273 0.7821 0.0433
O ×2 at 0.7411 0.2424 0.1975
O ×2 at 0.2046 0.1382 0.9909
O ×2 at 0.6864 0.9658 0.4719
O ×2 at 0.1549 0.7820 0.2178
O ×2 at 0.7526 0.4961 0.4580
O ×2 at 0.3992 0.6165 0.0514
Volume 122.9 Å³ per formula unit, formation energy -18.78 eV per formula unit

### NaZnHSiO4
Space group P2_12_12_1 (No. 19), 32 atoms in the conventional cell
Cell: a = 5.132 Å, b = 7.641 Å, c = 9.354 Å
Na ×4 at 0.0265 0.2073 0.8345
Zn ×4 at 0.4765 0.8898 0.9895
Si ×4 at 0.5107 0.0153 0.6616
H ×4 at 0.9728 0.7787 0.3777
O ×4 at 0.8240 0.0177 0.6491
O ×4 at 0.4188 0.0374 0.8259
O ×4 at 0.6318 0.6683 0.9307
O ×4 at 0.6093 0.3331 0.9094
Volume 91.7 Å³ per formula unit, formation energy -18.44 eV per formula unit

### Ce3SnO8
Space group R-3m (No. 166), 36 atoms in the conventional cell
Cell: a = 3.765 Å, c = 36.592 Å
Ce ×6 at 0.0000 0.0000 0.2532
Ce ×3 at 0.3333 0.6667 0.1667
Sn ×3 at 0.0000 0.0000 0.0000
O ×6 at 0.6667 0.3333 0.1450
O ×6 at 0.0000 0.0000 0.0577
O ×6 at 0.0000 0.0000 0.3163
O ×6 at 0.3333 0.6667 0.2314
Volume 149.8 Å³ per formula unit, formation energy -38.88 eV per formula unit

### Li4Co2MnO7
Space group C2/m (No. 12), 56 atoms in the conventional cell
Cell: a = 9.545 Å, b = 2.799 Å, c = 17.416 Å, β = 96.93 °
Li ×2 at 0.5000 0.0000 0.5000
Li ×4 at 0.0581 0.0000 0.6584
Li ×4 at 0.1280 0.5000 0.7934
Li ×4 at 0.2025 0.0000 0.9356
Li ×2 at 0.5000 0.0000 0.0000
Mn ×4 at 0.2274 0.0000 0.4208
Co ×4 at 0.3399 0.0000 0.7237
Co ×4 at 0.4165 0.5000 0.8645
O ×4 at 0.0991 0.5000 0.3814
O ×4 at 0.1464 0.0000 0.5395
O ×4 at 0.2086 0.5000 0.6916
O ×4 at 0.2899 0.0000 0.8248
O ×4 at 0.3530 0.5000 0.9560
O ×4 at 0.4555 0.0000 0.1091
O ×4 at 0.0324 0.0000 0.2417
Volume 115.5 Å³ per formula unit, formation energy -25.82 eV per formula unit

### CoCu2Al7
Space group P4/mnc (No. 128), 40 atoms in the conventional cell
Cell: a = 6.291 Å, c = 14.617 Å
Al ×4 at 0.5000 0.5000 0.1318
Al ×8 at 0.6549 0.1549 0.2500
Al ×16 at 0.7050 0.9140 0.0991
Co ×4 at 0.5000 0.5000 0.2981
Cu ×8 at 0.7708 0.5907 0.0000
Volume 144.6 Å³ per formula unit, formation energy -2.68 eV per formula unit

### LiSmW2O8
Space group P-1 (No. 2), 24 atoms in the conventional cell
Cell: a = 7.016 Å, b = 7.283 Å, c = 7.373 Å, α = 114.45 °, β = 115.51 °, γ = 91.20 °
Li ×2 at 0.2585 0.6755 0.0097
Sm ×2 at 0.1789 0.2850 0.4560
W ×2 at 0.2573 0.2957 0.0279
W ×2 at 0.6458 0.1046 0.2906
O ×2 at 0.1796 0.3627 0.8034
O ×2 at 0.4480 0.5392 0.2524
O ×2 at 0.8655 0.0120 0.1999
O ×2 at 0.7097 0.0114 0.4885
O ×2 at 0.1779 0.6382 0.5588
O ×2 at 0.4837 0.8263 0.0093
O ×2 at 0.0387 0.3055 0.0938
O ×2 at 0.3823 0.1707 0.2613
Volume 150.1 Å³ per formula unit, formation energy -32.26 eV per formula unit

### MgAgSb
Space group I-4c2 (No. 120), 48 atoms in the conventional cell
Cell: a = 9.132 Å, c = 12.586 Å
Mg ×16 at 0.2819 0.9751 0.3879
Ag ×4 at 0.5000 0.5000 0.7500
Ag ×4 at 0.0000 0.0000 0.5000
Ag ×8 at 0.2223 0.2223 0.2500
Sb ×16 at 0.9752 0.7355 0.8824
Volume 65.6 Å³ per formula unit, formation energy -0.84 eV per formula unit

### CuBSe2
Space group I-42d (No. 122), 16 atoms in the conventional cell
Cell: a = 5.291 Å, c = 9.547 Å
Cu ×4 at 0.0000 0.0000 0.5000
B ×4 at 0.0000 0.0000 0.0000
Se ×8 at 0.7004 0.7500 0.6250
Volume 66.8 Å³ per formula unit, formation energy -1.15 eV per formula unit